Crystal structure (computed, from a machine-learned potential, ±3 kJ/mol per atom)

Zn9Fe15O32
Space group P1 (No. 1), 56 atoms in the conventional cell
Cell: a = 5.926 Å, b = 5.932 Å, c = 19.609 Å, α = 81.65 °, β = 81.34 °, γ = 60.07 °
Zn ×1 at 0.2197 0.2197 0.8434; neighbours 6 O at 2.05–2.10 Å
Zn ×1 at 0.0060 0.9851 0.0026; neighbours 4 O at 1.93–2.05 Å
Zn ×1 at 0.7176 0.2198 0.8434; neighbours 6 O at 2.05–2.10 Å
Zn ×1 at 0.4671 0.9727 0.5919; neighbours 6 O at 2.03–2.14 Å
Zn ×1 at 0.9644 0.9729 0.5918; neighbours 6 O at 2.02–2.15 Å
Zn ×1 at 0.8382 0.8460 0.4695; neighbours 6 O at 2.04–2.14 Å
Zn ×1 at 0.7173 0.7194 0.3439; neighbours 6 O at 2.07–2.11 Å
Zn ×1 at 0.5951 0.5927 0.2186; neighbours 6 O at 2.06–2.13 Å
Zn ×1 at 0.4733 0.4639 0.0945; neighbours 6 O at 2.05–2.12 Å
Fe ×1 at 0.3525 0.3393 0.9701; neighbours 6 O at 1.96–2.09 Å
Fe ×1 at 0.2175 0.7220 0.8438; neighbours 6 O at 1.80–2.06 Å
Fe ×1 at 0.6872 0.6965 0.9382; neighbours 4 O at 1.87–1.93 Å
Fe ×1 at 0.4282 0.4526 0.6867; neighbours 4 O at 1.86–1.96 Å
Fe ×1 at 0.0880 0.0982 0.7176; neighbours 6 O at 1.97–2.08 Å
Fe ×1 at 0.7538 0.7399 0.7485; neighbours 4 O at 1.85–1.93 Å
Fe ×1 at 0.9649 0.4738 0.5919; neighbours 6 O at 1.97–2.09 Å
Fe ×1 at 0.2176 0.7192 0.3440; neighbours 6 O at 1.98–2.04 Å
Fe ×1 at 0.1866 0.1949 0.4369; neighbours 4 O at 1.88–1.91 Å
Fe ×1 at 0.2461 0.2440 0.2522; neighbours 4 O at 1.87–1.90 Å
Fe ×1 at 0.4989 0.4942 0.5007; neighbours 4 O at 1.85–1.92 Å
Fe ×1 at 0.4721 0.9676 0.0940; neighbours 6 O at 1.99–2.03 Å
Fe ×1 at 0.7172 0.2188 0.3440; neighbours 6 O at 1.99–2.04 Å
Fe ×1 at 0.9443 0.9401 0.1861; neighbours 4 O at 1.88–1.90 Å
Fe ×1 at 0.9736 0.4645 0.0942; neighbours 6 O at 1.97–2.04 Å
O ×1 at 0.0517 0.5362 0.9044; neighbours 3 Fe at 1.93–2.09 Å, 1 Zn at 2.09 Å
O ×1 at 0.5206 0.5309 0.9066; neighbours 3 Fe at 1.91–2.06 Å, 1 Zn at 2.09 Å
O ×1 at 0.3861 0.4401 0.7878; neighbours 2 Fe at 1.88–1.96 Å, 2 Zn at 2.10 Å
O ×1 at 0.0549 0.9950 0.8966; neighbours 1 Fe at 1.80 Å, 3 Zn at 2.05–2.10 Å
O ×1 at 0.3877 0.9020 0.7824; neighbours 3 Fe at 1.93–2.08 Å, 1 Zn at 2.10 Å
O ×1 at 0.1448 0.6499 0.5350; neighbours 2 Fe at 1.88–1.97 Å, 2 Zn at 2.07–2.11 Å
O ×1 at 0.9165 0.3856 0.7815; neighbours 2 Fe at 1.88–2.00 Å, 2 Zn at 2.05 Å
O ×1 at 0.2656 0.8066 0.6580; neighbours 2 Fe at 1.86–1.97 Å, 2 Zn at 2.10 Å
O ×1 at 0.5207 0.0508 0.9066; neighbours 2 Fe at 1.87–2.00 Å, 2 Zn at 2.06 Å
O ×1 at 0.2611 0.2847 0.6587; neighbours 3 Fe at 1.89–2.09 Å, 1 Zn at 2.14 Å
O ×1 at 0.1462 0.1699 0.5345; neighbours 2 Fe at 1.89–1.99 Å, 2 Zn at 2.07 Å
O ×1 at 0.0270 0.0295 0.4015; neighbours 3 Fe at 1.91–2.03 Å, 1 Zn at 2.14 Å
O ×1 at 0.6661 0.6489 0.5343; neighbours 2 Fe at 1.88–1.98 Å, 2 Zn at 2.08 Å
O ×1 at 0.7851 0.7715 0.6529; neighbours 2 Fe at 1.85–2.01 Å, 2 Zn at 2.10 Å
O ×1 at 0.9173 0.9078 0.7810; neighbours 3 Fe at 1.92–2.05 Å, 1 Zn at 2.09 Å
O ×1 at 0.6598 0.1449 0.5326; neighbours 1 Fe at 1.85 Å, 3 Zn at 2.02–2.04 Å
O ×1 at 0.4027 0.8897 0.2840; neighbours 2 Fe at 1.87–2.00 Å, 2 Zn at 2.06 Å
O ×1 at 0.7907 0.2862 0.6583; neighbours 3 Fe at 1.89–2.08 Å, 1 Zn at 2.15 Å
O ×1 at 0.5422 0.0379 0.4029; neighbours 2 Fe at 1.88–1.99 Å, 2 Zn at 2.07 Å
O ×1 at 0.0335 0.5487 0.4027; neighbours 2 Fe at 1.88–1.98 Å, 2 Zn at 2.07 Å
O ×1 at 0.9107 0.9107 0.2845; neighbours 3 Fe at 1.90–2.04 Å, 1 Zn at 2.11 Å
O ×1 at 0.4094 0.4091 0.2849; neighbours 3 Fe at 1.90–2.04 Å, 1 Zn at 2.11 Å
O ×1 at 0.1719 0.1652 0.0329; neighbours 1 Zn at 1.97 Å, 3 Fe at 2.02–2.03 Å
O ×1 at 0.5252 0.5280 0.4015; neighbours 3 Fe at 1.92–2.02 Å, 1 Zn at 2.10 Å
O ×1 at 0.2792 0.2724 0.1540; neighbours 3 Fe at 1.90–2.04 Å, 1 Zn at 2.12 Å
O ×1 at 0.8904 0.4019 0.2841; neighbours 2 Fe at 1.87–2.00 Å, 2 Zn at 2.07 Å
O ×1 at 0.6332 0.1567 0.0320; neighbours 2 Zn at 1.95–2.07 Å, 2 Fe at 1.96–1.99 Å
O ×1 at 0.1682 0.6177 0.0335; neighbours 2 Zn at 1.93–2.05 Å, 2 Fe at 1.96 Å
O ×1 at 0.2982 0.7841 0.1523; neighbours 2 Fe at 1.88–1.99 Å, 2 Zn at 2.07–2.08 Å
O ×1 at 0.7887 0.2930 0.1525; neighbours 2 Fe at 1.88–1.99 Å, 2 Zn at 2.06–2.08 Å
O ×1 at 0.7825 0.7776 0.1514; neighbours 3 Fe at 1.90–2.03 Å, 1 Zn at 2.13 Å
O ×1 at 0.6653 0.6587 0.0354; neighbours 3 Fe at 1.88–2.04 Å, 1 Zn at 2.12 Å
Volume 588.5 Å³ per formula unit, formation energy -9187 kJ/mol